Crystal structure (computed, ±0.05 eV/atom)

Tb3Pm
Space group I4/mmm (No. 139), 8 atoms in the conventional cell
Cell: a = 5.010 Å, c = 10.010 Å
Tb ×4; neighbours 4 Pm at 3.54 Å, 8 Tb at 3.54 Å
Tb ×2; neighbours 8 Tb at 3.54 Å, 4 Pm at 3.54 Å
Pm ×2; neighbours 12 Tb at 3.54 Å
Volume 125.6 Å³ per formula unit, formation energy 0.022 eV/atom